Relaxed crystal structures (calculated, from a machine-learned potential, ±0.7 kcal/mol per atom)

### V3O2F6
Space group P-1 (No. 2), 22 atoms in the conventional cell
Cell: a = 4.652 Å, b = 5.388 Å, c = 10.138 Å, α = 96.33 °, β = 90.54 °, γ = 90.06 °
V ×1 at 0.5000 0.5000 0.0000; neighbours 4 F at 1.90 Å, 2 O at 2.04 Å
V ×2 at 0.0242 0.7254 0.2470; neighbours 2 O at 1.72–1.89 Å, 4 F at 1.89–1.97 Å
V ×2 at 0.5139 0.2561 0.2579; neighbours 2 O at 1.91–2.07 Å, 4 F at 1.93–1.95 Å
V ×1 at 0.0000 0.5000 0.5000; neighbours 4 F at 1.93–1.98 Å, 2 O at 1.97 Å
O ×2 at 0.2974 0.5414 0.1781; neighbours 3 V at 1.72–2.07 Å
O ×2 at 0.8159 0.4774 0.3236; neighbours 3 V at 1.89–1.97 Å
F ×2 at 0.8099 0.6954 0.0795; neighbours 2 V at 1.90–1.95 Å
F ×2 at 0.6605 0.2221 0.0768; neighbours 2 V at 1.91–1.95 Å
F ×2 at 0.2057 0.0302 0.1947; neighbours 2 V at 1.94–1.97 Å
F ×2 at 0.7243 0.9653 0.3038; neighbours 2 V at 1.95 Å
F ×2 at 0.1763 0.7847 0.4215; neighbours 2 V at 1.89–1.98 Å
F ×2 at 0.3151 0.3009 0.4248; neighbours 2 V at 1.93 Å
Volume 126.3 Å³ per formula unit, formation energy -744 kcal/mol

---

### VO2F
Space group P3_1 (No. 144), 24 atoms in the conventional cell
Cell: a = 5.166 Å, c = 12.768 Å
V ×3 at 0.3099 0.9465 0.5019; neighbours 4 O at 1.63–2.00 Å, 2 F at 2.06–2.11 Å
V ×3 at 0.3201 0.0324 0.0027; neighbours 4 O at 1.63–2.14 Å, 2 F at 1.86–1.88 Å
O ×3 at 0.3533 0.5859 0.2468; neighbours 2 V at 1.63–2.14 Å
O ×3 at 0.5864 0.8891 0.0793; neighbours 2 V at 1.64–2.10 Å
O ×3 at 0.6824 0.1175 0.4151; neighbours 2 V at 1.63–2.00 Å
O ×3 at 0.9265 0.0250 0.2514; neighbours 2 V at 1.66–1.94 Å
F ×3 at 0.7819 0.4415 0.2491; neighbours 2 V at 1.88–2.06 Å
F ×3 at 0.7300 0.9820 0.7538; neighbours 2 V at 1.86–2.11 Å
Volume 49.2 Å³ per formula unit, formation energy -228 kcal/mol

---

### VO2F
Space group P2_12_12_1 (No. 19), 16 atoms in the conventional cell
Cell: a = 4.976 Å, b = 5.027 Å, c = 8.392 Å
V ×4 at 0.1341 0.6167 0.6250; neighbours 4 O at 1.64–2.00 Å, 1 F at 1.77 Å
O ×4 at 0.0800 0.8339 0.7681; neighbours 2 V at 1.65–1.99 Å
O ×4 at 0.9192 0.6619 0.4788; neighbours 2 V at 1.64–2.00 Å
F ×4 at 0.1110 0.6300 0.1234; neighbours 1 V at 1.77 Å
Volume 52.5 Å³ per formula unit, formation energy -221 kcal/mol

---

### V4O5F7
Space group P1 (No. 1), 16 atoms in the conventional cell
Cell: a = 5.099 Å, b = 5.131 Å, c = 9.187 Å, α = 74.25 °, β = 74.14 °, γ = 60.43 °
V ×1 at 0.2271 0.3074 0.2453; neighbours 3 O at 1.62–2.22 Å, 3 F at 1.91–2.02 Å
V ×1 at 0.4917 0.5322 0.4875; neighbours 3 O at 1.60–1.98 Å, 3 F at 1.93–2.06 Å
V ×1 at 0.7772 0.7579 0.7379; neighbours 2 O at 1.63–2.01 Å, 4 F at 1.90–2.03 Å
V ×1 at 0.0060 0.0436 0.9873; neighbours 2 O at 1.62–2.19 Å, 4 F at 1.91–1.94 Å
O ×1 at 0.2865 0.4463 0.3685; neighbours 2 V at 1.65–1.96 Å
O ×1 at 0.0605 0.6025 0.1222; neighbours 2 V at 1.62–2.19 Å
O ×1 at 0.1061 0.7064 0.6318; neighbours 2 V at 1.63–1.98 Å
O ×1 at 0.9552 0.3718 0.8864; neighbours 2 V at 1.62–2.01 Å
O ×1 at 0.4548 0.8505 0.3829; neighbours 2 V at 1.60–2.22 Å
F ×1 at 0.5246 0.1279 0.6238; neighbours 2 V at 1.90–2.06 Å
F ×1 at 0.6375 0.1817 0.1383; neighbours 2 V at 1.91–1.94 Å
F ×1 at 0.2281 0.0207 0.1317; neighbours 2 V at 1.91–2.02 Å
F ×1 at 0.8789 0.2699 0.3719; neighbours 2 V at 1.91–1.96 Å
F ×1 at 0.7136 0.5195 0.6316; neighbours 2 V at 1.93 Å
F ×1 at 0.7731 0.9743 0.8801; neighbours 2 V at 1.92–1.94 Å
F ×1 at 0.3790 0.7874 0.8728; neighbours 2 V at 1.91–2.03 Å
Volume 198.4 Å³ per formula unit, formation energy -1020 kcal/mol

---

### VOF2
Space group Cc (No. 9), 16 atoms in the conventional cell
Cell: a = 9.036 Å, b = 5.156 Å, c = 5.271 Å, β = 123.20 °
V ×4 at 0.2187 0.2603 0.4682; neighbours 2 O at 1.60–2.25 Å, 4 F at 1.93 Å
O ×4 at 0.0113 0.6824 0.7589; neighbours 2 V at 1.60–2.25 Å
F ×4 at 0.2250 0.0582 0.7822; neighbours 2 V at 1.93 Å
F ×4 at 0.7950 0.0537 0.7406; neighbours 2 V at 1.93 Å
Volume 51.4 Å³ per formula unit, formation energy -264 kcal/mol

---

### VOF
Space group R-3m (No. 166), 18 atoms in the conventional cell
Cell: a = 3.381 Å, c = 17.255 Å
V ×6 at 0.3333 0.6667 0.9074; neighbours 4 O at 2.02 Å, 4 F at 2.16–2.26 Å
O ×6 at 0.3333 0.6667 0.7905; neighbours 4 V at 2.02 Å
F ×6 at 0.6667 0.3333 0.7053; neighbours 4 V at 2.16–2.26 Å
Volume 28.5 Å³ per formula unit, formation energy -191 kcal/mol